Relaxed crystal structure (computed, machine-learned potential, ±0.03 eV/atom)

Na3Li3Sc2F12
Space group Ia-3d (No. 230), 160 atoms in the conventional cell
Cell: a = 12.467 Å
Na ×24 at 0.0000 0.7500 0.8750
Li ×24 at 0.8750 0.5000 0.7500
Sc ×16 at 0.7500 0.7500 0.7500
F ×96 at 0.7197 0.1004 0.6983
Volume 242.2 Å³ per formula unit, formation energy -3.606 eV/atom